# Relaxed crystal structure (computed, ±1.2 kcal/mol per atom)

### CeCuGa3
Space group I-4m2 (No. 119), 10 atoms in the conventional cell
Cell: a = 4.177 Å, c = 10.523 Å
Ce ×2 at 0.5000 0.0000 0.2500
Ga ×4 at 0.0000 0.5000 0.3672
Ga ×2 at 0.5000 0.5000 0.5000
Cu ×2 at 0.0000 0.0000 0.5000
Volume 91.8 Å³ per formula unit, formation energy -70 kcal/mol